Crystal structure (computed, machine-learned potential, ±1.2 kcal/mol per atom)

### ZrPd2Al
Space group Fm-3m (No. 225), 16 atoms in the conventional cell
Cell: a = 6.384 Å
Zr ×4 at 0.0000 0.0000 0.0000; neighbours 8 Pd at 2.76 Å, 6 Al at 3.19 Å
Al ×4 at 0.0000 0.5000 0.0000; neighbours 8 Pd at 2.76 Å, 6 Zr at 3.19 Å
Pd ×8 at 0.7500 0.2500 0.7500; neighbours 4 Al at 2.76 Å, 4 Zr at 2.76 Å, 6 Pd at 3.19 Å
Volume 65.1 Å³ per formula unit, formation energy -78 kcal/mol